Relaxed crystal structures (computed, ±0.05 eV/atom)

### GdGa2
Space group P6/mmm (No. 191), 3 atoms in the conventional cell
Cell: a = 4.204 Å, c = 4.091 Å
Gd ×1 at 0.0000 0.0000 0.0000
Ga ×2 at 0.6667 0.3333 0.5000
Volume 62.6 Å³ per formula unit, formation energy -0.764 eV/atom
Same arrangement of atoms: ErGa2, SmGa2, YGa2, CrB2

---

### Gd3Ga
Space group Pm-3m (No. 221), 4 atoms in the conventional cell
Cell: a = 4.719 Å
Gd ×3 at 0.5000 0.0000 0.0000
Ga ×1 at 0.5000 0.5000 0.5000
Volume 105.1 Å³ per formula unit, formation energy -0.300 eV/atom
Same arrangement of atoms: Pm3Tl, Tm3Hg, Pm3Pb, Sm3In

---

### GdGaI
Space group P-3m1 (No. 164), 6 atoms in the conventional cell
Cell: a = 4.176 Å, c = 11.446 Å
Gd ×2 at 0.0000 0.0000 0.1778
Ga ×2 at 0.3333 0.6667 0.0269
I ×2 at 0.3333 0.6667 0.6470
Volume 86.4 Å³ per formula unit, formation energy -1.197 eV/atom
Same arrangement of atoms: YGaI, TbGaI

---

### Gd3Ni6Ga2
Space group Im-3m (No. 229), 44 atoms in the conventional cell
Cell: a = 8.898 Å
Gd ×12 at 0.0000 0.0000 0.7101
Ga ×8 at 0.2500 0.2500 0.7500
Ni ×24 at 0.8360 0.8360 0.5000
Volume 176.1 Å³ per formula unit, formation energy -0.546 eV/atom
Same arrangement of atoms: Sm3Ni6Al2, Tb3Ni6Ga2, Er3Ni6Al2, Gd3Ni6Al2

---

### GdGaO3
Space group Pnma (No. 62), 20 atoms in the conventional cell
Cell: a = 5.520 Å, b = 7.568 Å, c = 5.303 Å
Gd ×4 at 0.4398 0.2500 0.0147
Ga ×4 at 0.0000 0.0000 0.0000
O ×8 at 0.7992 0.9504 0.6996
O ×4 at 0.9715 0.7500 0.0953
Volume 55.4 Å³ per formula unit, formation energy -3.091 eV/atom

---

### Gd3GaO6
Space group Cmc2_1 (No. 36), 40 atoms in the conventional cell
Cell: a = 8.946 Å, b = 11.214 Å, c = 5.454 Å
Gd ×4 at 0.0000 0.1036 0.0772
Gd ×8 at 0.3073 0.8945 0.0326
Ga ×4 at 0.0000 0.3073 0.4993
O ×4 at 0.0000 0.2845 0.8322
O ×4 at 0.0000 0.4600 0.3625
O ×8 at 0.1598 0.9846 0.3039
O ×8 at 0.8434 0.7625 0.8250
Volume 136.8 Å³ per formula unit, formation energy -3.468 eV/atom

---

### Gd3Ga5O12
Space group Ia-3d (No. 230), 160 atoms in the conventional cell
Cell: a = 12.326 Å
Gd ×24 at 0.5000 0.2500 0.8750
Ga ×16 at 0.2500 0.7500 0.2500
Ga ×24 at 0.5000 0.2500 0.1250
O ×96 at 0.6007 0.3045 0.7214
Volume 234.1 Å³ per formula unit, formation energy -2.932 eV/atom
Same arrangement of atoms: La3Al5O12, Gd3Al5O12, Eu3Ga5O12, Er3Ga5O12

---

### Rb2GdGaSi4O12
Space group C2/c (No. 15), 160 atoms in the conventional cell
Cell: a = 26.802 Å, b = 7.286 Å, c = 14.863 Å, β = 123.17 °
Rb ×8 at 0.6914 0.9945 0.4664
Rb ×8 at 0.4646 0.7665 0.5463
Gd ×8 at 0.2694 0.2174 0.7491
Ga ×8 at 0.4303 0.1984 0.7744
Si ×8 at 0.6195 0.1431 0.1606
Si ×8 at 0.6671 0.5310 0.0080
Si ×8 at 0.5621 0.2716 0.9222
Si ×8 at 0.3377 0.5243 0.7036
O ×8 at 0.7881 0.8661 0.4266
O ×8 at 0.9071 0.6553 0.4673
O ×8 at 0.6762 0.4011 0.4110
O ×8 at 0.5727 0.0117 0.1648
O ×8 at 0.1877 0.4205 0.7276
O ×8 at 0.8877 0.8461 0.2999
O ×8 at 0.1715 0.7919 0.5752
O ×8 at 0.5671 0.8613 0.3411
O ×8 at 0.5969 0.4632 0.9409
O ×8 at 0.7229 0.4800 0.2989
O ×8 at 0.8586 0.1893 0.2268
O ×8 at 0.4942 0.6751 0.3801
Volume 303.7 Å³ per formula unit, formation energy -3.084 eV/atom

Relaxed crystal structures (±1.2 kcal/mol per atom)

### GdRh2Ga
Space group Fm-3m (No. 225), 16 atoms in the conventional cell
Cell: a = 6.423 Å
Gd ×4 at 0.0000 0.5000 0.0000; neighbours 8 Rh at 2.78 Å, 6 Ga at 3.21 Å, 12 Gd at 4.54 Å
Ga ×4 at 0.0000 0.5000 0.5000; neighbours 8 Rh at 2.78 Å, 6 Gd at 3.21 Å
Rh ×8 at 0.2500 0.2500 0.7500; neighbours 4 Ga at 2.78 Å, 4 Gd at 2.78 Å, 6 Rh at 3.21 Å
Volume 66.3 Å³ per formula unit, formation energy -72 kcal/mol
Same arrangement of atoms: SmYRh2, ErLuRh2, ThPd2Cd, MgYbRh2

### Gd2ZnGa
Space group Fm-3m (No. 225), 16 atoms in the conventional cell
Cell: a = 7.149 Å
Gd ×8 at 0.2500 0.2500 0.2500; neighbours 4 Ga at 3.10 Å, 4 Zn at 3.10 Å, 6 Gd at 3.57 Å
Zn ×4 at 0.0000 0.0000 0.0000; neighbours 8 Gd at 3.10 Å
Ga ×4 at 0.5000 0.0000 0.0000; neighbours 8 Gd at 3.10 Å
Volume 91.3 Å³ per formula unit, formation energy -48 kcal/mol
Same arrangement of atoms: LiTb2Ir, Pm2ZnPb, Ba2HgPb, MgHo2Al

### GdZnGa
Space group P6_3mc (No. 186), 6 atoms in the conventional cell
Cell: a = 4.414 Å, c = 7.207 Å
Gd ×2 at 0.0000 0.0000 0.9995; neighbours 6 Zn at 2.99–3.26 Å, 6 Ga at 3.00–3.26 Å, 8 Gd at 3.60–4.41 Å
Zn ×2 at 0.6667 0.3333 0.2823; neighbours 3 Ga at 2.59 Å, 6 Gd at 2.99–3.26 Å
Ga ×2 at 0.6667 0.3333 0.7184; neighbours 3 Zn at 2.59 Å, 6 Gd at 3.00–3.26 Å
Volume 60.8 Å³ per formula unit, formation energy -45 kcal/mol
Same arrangement of atoms: EuAuBi, LaAgGe

### GdZn2Ga2
Space group I4/mmm (No. 139), 10 atoms in the conventional cell
Cell: a = 4.112 Å, c = 10.687 Å
Gd ×2 at 0.0000 0.0000 0.0000; neighbours 8 Zn at 3.14 Å, 8 Ga at 3.37 Å, 4 Gd at 4.11 Å
Zn ×4 at 0.0000 0.0000 0.6108; neighbours 1 Zn at 2.37 Å, 4 Ga at 2.54 Å, 4 Gd at 3.14 Å
Ga ×4 at 0.5000 0.0000 0.7500; neighbours 4 Zn at 2.54 Å, 4 Ga at 2.91 Å, 4 Gd at 3.37 Å
Volume 90.4 Å³ per formula unit, formation energy -55 kcal/mol
Same arrangement of atoms: YbCr2Si2, BaMn2Sn2, LaFe2Ge2, ZrNi2Si2

### GaGe3
Space group P6_3/mmc (No. 194), 8 atoms in the conventional cell
Cell: a = 5.878 Å, c = 4.921 Å
Ga ×2 at 0.6667 0.3333 0.2500; neighbours 12 Ge at 2.94–2.99 Å
Ge ×6 at 0.3320 0.1660 0.7500; neighbours 4 Ga at 2.94–2.99 Å
Volume 73.6 Å³ per formula unit, formation energy 31 kcal/mol
Same arrangement of atoms: ZnGe3

### Ga3Ge
Space group Pm-3m (No. 221), 4 atoms in the conventional cell
Cell: a = 4.176 Å
Ga ×3 at 0.5000 0.0000 0.0000; neighbours 4 Ge at 2.95 Å, 8 Ga at 2.95 Å
Ge ×1 at 0.5000 0.5000 0.5000; neighbours 12 Ga at 2.95 Å
Volume 72.8 Å³ per formula unit, formation energy 12 kcal/mol
Same arrangement of atoms: KPm3, Tb3Lu, Rb3Pu, Rh3Pt

### Ho3Mn3Ga2Ge
Space group P-6 (No. 174), 9 atoms in the conventional cell
Cell: a = 7.012 Å, c = 4.196 Å
Ho ×3 at 0.4209 0.4208 0.5000; neighbours 3 Ga at 2.95–2.97 Å, 2 Ge at 2.97 Å, 6 Mn at 3.18–3.32 Å, 6 Ho at 3.63–4.20 Å
Mn ×3 at 0.7631 0.7613 0.0000; neighbours 3 Ga at 2.68–2.74 Å, 1 Ge at 2.73 Å, 2 Mn at 2.89 Å, 6 Ho at 3.18–3.32 Å
Ga ×1 at 0.3333 0.6667 0.0000; neighbours 3 Mn at 2.74 Å, 6 Ho at 2.97 Å
Ga ×1 at 0.0000 0.0000 0.5000; neighbours 6 Mn at 2.68 Å, 3 Ho at 2.95 Å
Ge ×1 at 0.6667 0.3333 0.0000; neighbours 3 Mn at 2.73 Å, 6 Ho at 2.97 Å
Volume 178.7 Å³ per formula unit, formation energy -115 kcal/mol
Same arrangement of atoms: Er3Mn3Ga2Ge

### Ho3Mn3Ga2Ge
Space group P-62m (No. 189), 9 atoms in the conventional cell
Cell: a = 7.092 Å, c = 4.131 Å
Ho ×3 at 0.4150 0.0000 0.0000; neighbours 1 Ge at 2.94 Å, 4 Ga at 2.97 Å, 6 Mn at 3.20–3.29 Å, 6 Ho at 3.70–4.13 Å
Mn ×3 at 0.7601 0.0000 0.5000; neighbours 2 Ge at 2.68 Å, 2 Ga at 2.76 Å, 2 Mn at 2.95 Å, 6 Ho at 3.20–3.29 Å
Ga ×2 at 0.3333 0.6667 0.5000; neighbours 3 Mn at 2.76 Å, 6 Ho at 2.97 Å
Ge ×1 at 0.0000 0.0000 0.0000; neighbours 6 Mn at 2.68 Å, 3 Ho at 2.94 Å
Volume 180.0 Å³ per formula unit, formation energy -106 kcal/mol
Same arrangement of atoms: Er3Mn3Ga2Ge, Tb3Mn3Ga2Si, Tm3Mn3Ga2Si